Crystal structures (computed, from a machine-learned potential, ±1.2 kcal/mol per atom)

### LiNd4Rh4O12
Space group Pm (No. 6), 21 atoms in the conventional cell
Cell: a = 5.297 Å, b = 7.557 Å, c = 6.091 Å, β = 91.35 °
Li ×1 at 0.9435 0.0000 0.2464
Nd ×1 at 0.5504 0.5000 0.5831
Nd ×1 at 0.0641 0.0000 0.8695
Nd ×1 at 0.9915 0.5000 0.0776
Nd ×1 at 0.4700 0.0000 0.4073
Rh ×2 at 0.5221 0.2486 0.9959
Rh ×2 at 0.0158 0.2559 0.4957
O ×2 at 0.1857 0.1902 0.1869
O ×2 at 0.6911 0.3032 0.3043
O ×2 at 0.3454 0.8030 0.6855
O ×2 at 0.8427 0.6980 0.8019
O ×1 at 0.6632 0.0000 0.0510
O ×1 at 0.1423 0.5000 0.4452
O ×1 at 0.8871 0.0000 0.5286
O ×1 at 0.3947 0.5000 0.9447
Volume 243.8 Å³ per formula unit, formation energy -1110 kcal/mol

### NaHfNbSiP2O12
Space group Cc (No. 9), 216 atoms in the conventional cell
Cell: a = 15.200 Å, b = 8.775 Å, c = 22.267 Å, β = 90.17 °
Na ×4 at 0.0044 0.0042 0.5009
Na ×4 at 0.1708 0.4997 0.1671
Na ×4 at 0.3322 0.9958 0.8343
Hf ×4 at 0.4988 0.5017 0.6434
Hf ×4 at 0.1672 0.5049 0.3099
Hf ×4 at 0.3312 0.9985 0.9766
Nb ×4 at 0.5000 0.5028 0.3558
Nb ×4 at 0.1664 0.4966 0.0223
Nb ×4 at 0.3310 0.0073 0.6891
Si ×4 at 0.3550 0.3524 0.7489
Si ×4 at 0.1647 0.7941 0.4161
Si ×4 at 0.1874 0.8484 0.0818
P ×4 at 0.4946 0.7892 0.7505
P ×4 at 0.1456 0.8591 0.7500
P ×4 at 0.0241 0.3525 0.4167
P ×4 at 0.3133 0.3627 0.4162
P ×4 at 0.3308 0.2868 0.0831
P ×4 at 0.4799 0.8607 0.0838
O ×4 at 0.0054 0.1933 0.6947
O ×4 at 0.4029 0.4119 0.6907
O ×4 at 0.0944 0.9033 0.6947
O ×4 at 0.4902 0.3162 0.3067
O ×4 at 0.0996 0.0778 0.3072
O ×4 at 0.4155 0.6059 0.3084
O ×4 at 0.1699 0.6871 0.3589
O ×4 at 0.0708 0.4053 0.3611
O ×4 at 0.2612 0.3944 0.3599
O ×4 at 0.1565 0.3175 0.9760
O ×4 at 0.2641 0.5753 0.9720
O ×4 at 0.0794 0.6090 0.9737
O ×4 at 0.3388 0.1919 0.0269
O ×4 at 0.2374 0.9120 0.0248
O ×4 at 0.4289 0.9002 0.0281
O ×4 at 0.3239 0.8143 0.6393
O ×4 at 0.4330 0.0754 0.6404
O ×4 at 0.2484 0.1056 0.6419
O ×4 at 0.4097 0.6076 0.5860
O ×4 at 0.4919 0.3105 0.5873
O ×4 at 0.0916 0.0804 0.5855
O ×4 at 0.0755 0.8968 0.4125
O ×4 at 0.0156 0.1775 0.4146
O ×4 at 0.4031 0.4436 0.4140
O ×4 at 0.0718 0.6018 0.2545
O ×4 at 0.1542 0.3123 0.2527
O ×4 at 0.2581 0.5786 0.2515
O ×4 at 0.2464 0.3845 0.0801
O ×4 at 0.1838 0.6636 0.0789
O ×4 at 0.0714 0.4369 0.0813
O ×4 at 0.2498 0.0993 0.9177
O ×4 at 0.3293 0.8075 0.9205
O ×4 at 0.4341 0.0752 0.9199
O ×4 at 0.4088 0.8798 0.7479
O ×4 at 0.3497 0.1651 0.7460
O ×4 at 0.2376 0.9322 0.7475
Volume 247.5 Å³ per formula unit, formation energy -1223 kcal/mol

### TaMoRe2
Space group Fm-3m (No. 225), 16 atoms in the conventional cell
Cell: a = 6.291 Å
Ta ×4 at 0.5000 0.5000 0.0000
Re ×8 at 0.7500 0.7500 0.7500
Mo ×4 at 0.5000 0.5000 0.5000
Volume 62.3 Å³ per formula unit, formation energy -13 kcal/mol
Same arrangement of atoms: Pd2AgPb, MnCu2Sb, Sc2CdIn, HfPd2Al

### Li4CO4
Space group C2 (No. 5), 18 atoms in the conventional cell
Cell: a = 8.193 Å, b = 4.572 Å, c = 4.694 Å, β = 118.93 °
Li ×4 at 0.1278 0.5715 0.4029
Li ×4 at 0.1535 0.1192 0.0366
C ×2 at 0.0000 0.9843 0.5000
O ×4 at 0.1003 0.1574 0.3939
O ×4 at 0.8829 0.8005 0.2412
Volume 76.9 Å³ per formula unit, formation energy -411 kcal/mol

### Ca2SnWO6
Space group P1 (No. 1), 10 atoms in the conventional cell
Cell: a = 5.557 Å, b = 5.561 Å, c = 5.586 Å, α = 119.71 °, β = 119.56 °, γ = 90.28 °
Ca ×1 at 0.2277 0.7090 0.4622
Ca ×1 at 0.7258 0.2092 0.4620
Sn ×1 at 0.4932 0.5105 0.9948
W ×1 at 0.9939 0.0118 0.9958
O ×1 at 0.3407 0.2871 0.5056
O ×1 at 0.6500 0.7843 0.4914
O ×1 at 0.8400 0.7878 0.1077
O ×1 at 0.2555 0.7834 0.9221
O ×1 at 0.7646 0.2828 0.1055
O ×1 at 0.1502 0.2798 0.9204
Volume 123.1 Å³ per formula unit, formation energy -575 kcal/mol

### CdN2O6
Space group Pca2_1 (No. 29), 72 atoms in the conventional cell
Cell: a = 7.450 Å, b = 15.330 Å, c = 7.450 Å
Cd ×4 at 0.9797 0.1214 0.2849
Cd ×4 at 0.4696 0.3754 0.2645
N ×4 at 0.3396 0.7924 0.6305
N ×4 at 0.6774 0.4511 0.9209
N ×4 at 0.3655 0.2849 0.5901
N ×4 at 0.6711 0.9474 0.9380
O ×4 at 0.6593 0.7563 0.2318
O ×4 at 0.6819 0.1341 0.0597
O ×4 at 0.4674 0.7453 0.5828
O ×4 at 0.7320 0.2326 0.7477
O ×4 at 0.2013 0.0028 0.8086
O ×4 at 0.2821 0.1104 0.9777
O ×4 at 0.0299 0.0444 0.0265
O ×4 at 0.7875 0.3918 0.9535
O ×4 at 0.0391 0.5408 0.0132
O ×4 at 0.7832 0.6444 0.5641
O ×4 at 0.9707 0.7420 0.4728
O ×4 at 0.7066 0.5027 0.7941
Volume 106.3 Å³ per formula unit, formation energy -116 kcal/mol

### BaSrCaFeO6
Space group F-43m (No. 216), 40 atoms in the conventional cell
Cell: a = 8.129 Å
Ba ×4 at 0.7500 0.2500 0.7500
Sr ×4 at 0.7500 0.2500 0.2500
Ca ×4 at 0.0000 0.0000 0.0000
Fe ×4 at 0.5000 0.5000 0.5000
O ×24 at 0.7263 0.5000 0.5000
Volume 134.3 Å³ per formula unit, formation energy -535 kcal/mol
Same arrangement of atoms: SrEuDyWO6, KLaTbBiO6, NaNdEuWO6, KBaLaWO6

### OsSiTe2
Space group Fm-3m (No. 225), 16 atoms in the conventional cell
Cell: a = 6.749 Å
Si ×4 at 0.0000 0.0000 0.0000
Te ×8 at 0.7500 0.7500 0.7500
Os ×4 at 0.0000 0.5000 0.0000
Volume 76.8 Å³ per formula unit, formation energy 77 kcal/mol